# Relaxed crystal structures (computed, ±0.05 eV per atom)

CI4
Space group I-42m (No. 121), 10 atoms in the conventional cell
Cell: a = 6.112 Å, c = 9.745 Å
C ×2 at 0.5000 0.5000 0.0000; neighbours 4 I at 2.16 Å
I ×8 at 0.7032 0.2968 0.1286; neighbours 1 C at 2.16 Å
Volume 182.0 Å³ per formula unit, formation energy 2.42 eV per formula unit

TbVO3
Space group Pm-3m (No. 221), 5 atoms in the conventional cell
Cell: a = 3.811 Å
Tb ×1 at 0.5000 0.5000 0.5000; neighbours 12 O at 2.69 Å
V ×1 at 0.0000 0.0000 0.0000; neighbours 6 O at 1.91 Å
O ×3 at 0.0000 0.0000 0.5000; neighbours 2 V at 1.91 Å, 4 Tb at 2.69 Å
Volume 55.4 Å³ per formula unit, formation energy -15.10 eV per formula unit
Same arrangement of atoms: CdGeO3, CsNpO3, CsSnO3, ThWO3

Li5Ti2V3O10
Space group P-1 (No. 2), 20 atoms in the conventional cell
Cell: a = 5.034 Å, b = 5.039 Å, c = 7.699 Å, α = 71.90 °, β = 71.67 °, γ = 80.47 °
Li ×1 at 0.0000 0.0000 0.0000; neighbours 6 O at 2.06–2.13 Å
Li ×2 at 0.7248 0.5030 0.0922; neighbours 6 O at 2.05–2.17 Å
Li ×2 at 0.8996 0.4747 0.7237; neighbours 6 O at 1.98–2.34 Å
Ti ×2 at 0.6022 0.9841 0.8058; neighbours 6 O at 1.90–2.05 Å, 1 Ti at 2.89 Å, 1 V at 2.90 Å
V ×1 at 0.5000 0.5000 0.5000; neighbours 6 O at 2.03–2.07 Å
V ×2 at 0.1904 0.0019 0.5946; neighbours 6 O at 2.03–2.09 Å, 1 V at 2.75 Å, 1 Ti at 2.90 Å
O ×2 at 0.5433 0.7563 0.6518; neighbours 1 Ti at 2.00 Å, 3 V at 2.07–2.09 Å, 2 Li at 2.17–2.20 Å
O ×2 at 0.6346 0.2236 0.9573; neighbours 2 Ti at 1.92–1.98 Å, 4 Li at 2.06–2.16 Å
O ×2 at 0.8355 0.2493 0.5656; neighbours 2 Li at 2.03–2.34 Å, 3 V at 2.03–2.07 Å, 1 Ti at 2.05 Å
O ×2 at 0.7321 0.7615 0.2559; neighbours 1 Ti at 2.03 Å, 2 V at 2.05 Å, 3 Li at 2.05–2.13 Å
O ×2 at 0.9355 0.7620 0.8389; neighbours 1 Ti at 1.90 Å, 4 Li at 1.98–2.09 Å, 1 V at 2.06 Å
Volume 175.7 Å³ per formula unit, formation energy -53.41 eV per formula unit

C3H6N4O3
Space group C2/c (No. 15), 128 atoms in the conventional cell
Cell: a = 7.045 Å, b = 7.090 Å, c = 21.202 Å, β = 93.58 °
H ×8 at 0.8180 0.9193 0.4982; neighbours 1 N at 1.02 Å
H ×8 at 0.7665 0.1314 0.4572; neighbours 1 N at 1.01 Å
H ×8 at 0.3541 0.9393 0.3783; neighbours 1 N at 1.01 Å
H ×8 at 0.3117 0.1208 0.2983; neighbours 1 N at 1.03 Å
H ×8 at 0.4712 0.5619 0.3648; neighbours 1 N at 1.01 Å
H ×8 at 0.3626 0.6867 0.3002; neighbours 1 N at 1.02 Å
C ×8 at 0.5887 0.9095 0.4372; neighbours 1 O at 1.24 Å, 2 N at 1.32–1.40 Å
C ×8 at 0.4914 0.1949 0.3744; neighbours 1 O at 1.22 Å, 2 N at 1.37 Å
C ×8 at 0.8318 0.9064 0.2945; neighbours 1 O at 1.24 Å, 2 N at 1.33–1.38 Å
N ×8 at 0.7325 0.9972 0.4677; neighbours 2 H at 1.01 Å, 1 C at 1.32 Å
N ×8 at 0.4738 0.0103 0.3930; neighbours 1 H at 1.01 Å, 2 C at 1.37–1.40 Å
N ×8 at 0.3663 0.2340 0.3236; neighbours 1 H at 1.03 Å, 2 C at 1.38 Å
N ×8 at 0.8968 0.0631 0.3224; neighbours 2 H at 1.01 Å, 1 C at 1.33 Å
O ×8 at 0.5487 0.7411 0.4447; neighbours 1 C at 1.24 Å
O ×8 at 0.6041 0.3079 0.3990; neighbours 1 C at 1.22 Å
O ×8 at 0.7366 0.9053 0.2431; neighbours 1 C at 1.24 Å
Volume 132.1 Å³ per formula unit, formation energy -9.42 eV per formula unit

MnH30N16
Space group P2_1/c (No. 14), 94 atoms in the conventional cell
Cell: a = 6.756 Å, b = 11.774 Å, c = 10.593 Å, β = 93.98 °
Mn ×2 at 0.0000 0.0000 0.0000; neighbours 6 N at 2.26–2.32 Å
H ×4 at 0.9817 0.8527 0.7845; neighbours 1 N at 1.02 Å
H ×4 at 0.7568 0.8943 0.8088; neighbours 1 N at 1.02 Å
H ×4 at 0.8589 0.7937 0.8962; neighbours 1 N at 1.02 Å
H ×4 at 0.8361 0.8117 0.1143; neighbours 1 N at 1.02 Å
H ×4 at 0.7415 0.9231 0.1805; neighbours 1 N at 1.02 Å
H ×4 at 0.9682 0.8824 0.2256; neighbours 1 N at 1.02 Å
H ×4 at 0.3745 0.8963 0.9540; neighbours 1 N at 1.02 Å
H ×4 at 0.3861 0.9412 0.1002; neighbours 1 N at 1.02 Å
H ×4 at 0.2764 0.8210 0.0641; neighbours 1 N at 1.02 Å
H ×4 at 0.3215 0.9230 0.3357; neighbours 1 N at 1.02 Å
H ×4 at 0.2470 0.7927 0.3119; neighbours 1 N at 1.02 Å
H ×4 at 0.2147 0.8554 0.4474; neighbours 1 N at 1.02 Å
H ×4 at 0.7030 0.8935 0.4248; neighbours 1 N at 1.02 Å
H ×4 at 0.6692 0.8824 0.5743; neighbours 1 N at 1.02 Å
H ×4 at 0.8932 0.8918 0.5283; neighbours 1 N at 1.02 Å
N ×4 at 0.2134 0.8417 0.6526; neighbours 1 N at 1.18 Å
N ×4 at 0.3423 0.8993 0.6972; neighbours 2 N at 1.18 Å
N ×4 at 0.4709 0.9577 0.7426; neighbours 1 N at 1.18 Å
N ×4 at 0.8877 0.8689 0.8534; neighbours 3 H at 1.02 Å, 1 Mn at 2.28 Å
N ×4 at 0.8685 0.8907 0.1487; neighbours 3 H at 1.02 Å, 1 Mn at 2.26 Å
N ×4 at 0.2966 0.9016 0.0326; neighbours 3 H at 1.02 Å, 1 Mn at 2.32 Å
N ×4 at 0.2112 0.8675 0.3523; neighbours 3 H at 1.02 Å
N ×4 at 0.7581 0.8563 0.5064; neighbours 3 H at 1.02 Å
Volume 420.3 Å³ per formula unit, formation energy -10.33 eV per formula unit

Tb6Br7
Space group C2/m (No. 12), 26 atoms in the conventional cell
Cell: a = 20.718 Å, b = 3.764 Å, c = 11.661 Å, β = 124.14 °
Tb ×4 at 0.3720 0.5000 0.3037; neighbours 4 Br at 2.83–3.00 Å
Tb ×4 at 0.1792 0.5000 0.0012; neighbours 3 Br at 2.96 Å
Tb ×4 at 0.2274 0.0000 0.3010; neighbours 5 Br at 2.86–3.06 Å
Br ×2 at 0.5000 0.0000 0.5000; neighbours 4 Tb at 3.00 Å
Br ×4 at 0.4508 0.5000 0.1690; neighbours 3 Tb at 2.83–2.96 Å
Br ×4 at 0.3362 0.5000 0.5175; neighbours 4 Tb at 2.93–3.06 Å
Br ×4 at 0.1031 0.5000 0.1537; neighbours 3 Tb at 2.86–2.97 Å
Volume 376.3 Å³ per formula unit, formation energy -19.33 eV per formula unit

Sr3CdV4O14
Space group P4_12_12 (No. 92), 88 atoms in the conventional cell
Cell: a = 7.031 Å, c = 25.422 Å
Sr ×4 at 0.7734 0.7734 0.0000; neighbours 8 O at 2.54–2.76 Å
Sr ×8 at 0.8375 0.8993 0.3806; neighbours 10 O at 2.41–3.38 Å
V ×8 at 0.7495 0.1428 0.5021; neighbours 4 O at 1.66–1.82 Å
V ×8 at 0.0906 0.3333 0.6470; neighbours 4 O at 1.67–1.82 Å
Cd ×4 at 0.3776 0.3776 0.0000; neighbours 6 O at 2.23–2.38 Å
O ×8 at 0.7438 0.2110 0.1517; neighbours 1 V at 1.67 Å, 2 Sr at 2.54–2.66 Å
O ×8 at 0.0595 0.3447 0.0224; neighbours 1 V at 1.69 Å, 1 Cd at 2.32 Å, 1 Sr at 2.79 Å
O ×8 at 0.5475 0.6436 0.5849; neighbours 1 V at 1.71 Å, 1 Cd at 2.23 Å, 2 Sr at 2.47–2.96 Å
O ×8 at 0.9984 0.5695 0.3812; neighbours 1 V at 1.67 Å, 2 Sr at 2.41–2.58 Å
O ×8 at 0.0974 0.8999 0.0506; neighbours 1 V at 1.66 Å, 3 Sr at 2.54–3.38 Å
O ×8 at 0.2632 0.8958 0.5466; neighbours 2 V at 1.82 Å, 2 Sr at 2.62–3.18 Å
O ×8 at 0.7029 0.4224 0.9769; neighbours 1 V at 1.71 Å, 1 Cd at 2.38 Å, 2 Sr at 2.58–2.75 Å
Volume 314.2 Å³ per formula unit, formation energy -60.19 eV per formula unit

Hf3Au
Space group Pm-3m (No. 221), 4 atoms in the conventional cell
Cell: a = 4.304 Å
Hf ×3 at 0.5000 0.0000 0.0000; neighbours 14 Hf at 3.04–4.30 Å, 4 Au at 3.04 Å
Au ×1 at 0.5000 0.5000 0.5000; neighbours 12 Hf at 3.04 Å
Volume 79.7 Å³ per formula unit, formation energy -0.77 eV per formula unit
Same arrangement of atoms: Nb3Ni, Sm3Al, La3Cd, Ac3Zr